## Crystal structure (computed, from a machine-learned potential, ±5 kJ/mol per atom)

V4C3
Space group R-3m (No. 166), 21 atoms in the conventional cell
Cell: a = 2.923 Å, c = 27.915 Å
V ×6 at 0.0000 0.0000 0.8769; neighbours 6 C at 2.08 Å, 12 V at 2.83–2.96 Å
V ×6 at 0.6667 0.3333 0.7084; neighbours 3 C at 1.99 Å, 12 V at 2.83–2.92 Å
C ×6 at 0.3333 0.6667 0.9205; neighbours 6 V at 1.99–2.08 Å
C ×3 at 0.6667 0.3333 0.8333; neighbours 6 V at 2.08 Å
Volume 68.9 Å³ per formula unit, formation energy -322 kJ/mol